Isostructural L3Er, L = Pr, Nd, Pm, Sm, Eu, Ho, Tm, Yb and Lu, P6_3/mmc (No. 194) (computed, ±0.05 eV per atom)

compound,a (Å),c (Å),shortest distance from L (Å),formation energy from the elements (eV per formula unit)
Pr3Er,7.248,5.812,3.57,0.09
Nd3Er,7.223,5.775,3.55,0.06
Pm3Er,7.183,5.753,3.54,0.04
Sm3Er,7.164,5.732,3.53,0.02
Eu3Er,7.748,6.247,3.79,0.53
Ho3Er,7.059,5.600,3.46,0.00
Tm3Er,7.028,5.573,3.45,0.00
Yb3Er,7.335,5.959,3.60,0.33
Lu3Er,7.030,5.529,3.43,0.03

---

Relaxed crystal structures

YEr3Fe34
Space group P-6m2 (No. 187), 38 atoms in the conventional cell
Cell: a = 8.465 Å, c = 8.258 Å
Y ×1; neighbours 20 Fe at 2.95–3.20 Å
Er ×1; neighbours 20 Fe at 2.94–3.20 Å
Er ×1; neighbours 18 Fe at 2.97–3.28 Å, 2 Er at 4.13 Å
Er ×1; neighbours 18 Fe at 2.97–3.28 Å, 2 Er at 4.13 Å
Fe ×2; neighbours 13 Fe at 2.37–2.76 Å, 1 Y at 2.95 Å
Fe ×2; neighbours 13 Fe at 2.38–2.76 Å, 1 Er at 2.94 Å
Fe ×6; neighbours 9 Fe at 2.44–2.67 Å, 2 Er at 3.09–3.28 Å, 1 Y at 3.12 Å
Fe ×6; neighbours 9 Fe at 2.44–2.66 Å, 3 Er at 3.10–3.28 Å
Fe ×6; neighbours 10 Fe at 2.45–2.60 Å, 1 Er at 3.20 Å, 1 Y at 3.20 Å
Fe ×6; neighbours 11 Fe at 2.44–3.47 Å, 2 Er at 2.97–3.02 Å
Fe ×6; neighbours 11 Fe at 2.43–3.48 Å, 1 Er at 2.97 Å, 1 Y at 3.03 Å
Volume 512.4 Å³ per formula unit, formation energy 0.15 eV per formula unit

ErGa2
Space group P6/mmm (No. 191), 3 atoms in the conventional cell
Cell: a = 4.181 Å, c = 3.939 Å
Er ×1; neighbours 12 Ga at 3.12 Å, 8 Er at 3.94–4.18 Å
Ga ×2; neighbours 3 Ga at 2.41 Å, 6 Er at 3.12 Å
Volume 59.6 Å³ per formula unit, formation energy −2.19 eV per formula unit

ErGa6
Space group P4/nbm (No. 125), 14 atoms in the conventional cell
Cell: a = 5.877 Å, c = 7.480 Å
Er ×2; neighbours 16 Ga at 3.02–3.76 Å, 4 Er at 4.16 Å
Ga ×4; neighbours 5 Ga at 2.40–2.59 Å, 4 Er at 3.18 Å
Ga ×8; neighbours 6 Ga at 2.52–3.04 Å, 2 Er at 3.02–3.76 Å
Volume 129.2 Å³ per formula unit, formation energy −2.55 eV per formula unit

Er3Ga2
Space group I4/mcm (No. 140), 80 atoms in the conventional cell
Cell: a = 11.378 Å, c = 14.690 Å
Er ×8; neighbours 6 Ga at 2.88–3.62 Å, 12 Er at 3.03–4.71 Å
Er ×8; neighbours 5 Ga at 2.95–3.41 Å, 10 Er at 3.48–3.65 Å
Er ×32; neighbours 6 Ga at 2.91–3.24 Å, 10 Er at 3.44–4.71 Å
Ga ×4; neighbours 8 Er at 2.95 Å
Ga ×4; neighbours 8 Er at 3.15 Å
Ga ×8; neighbours 9 Er at 2.88–3.41 Å
Ga ×16; neighbours 1 Ga at 2.76 Å, 9 Er at 2.95–3.62 Å
Volume 118.9 Å³ per formula unit, formation energy −3.12 eV per formula unit

Er5Ga3
Space group P6_3/mcm (No. 193), 16 atoms in the conventional cell
Cell: a = 8.481 Å, c = 6.339 Å
Er ×6; neighbours 5 Ga at 2.96–3.43 Å, 10 Er at 3.59–3.79 Å
Er ×4; neighbours 6 Ga at 3.04 Å, 8 Er at 3.17–3.63 Å
Ga ×6; neighbours 9 Er at 2.96–3.43 Å
Volume 197.4 Å³ per formula unit, formation energy −4.51 eV per formula unit

Er3Ga
Space group Pm-3m (No. 221), 4 atoms in the conventional cell
Cell: a = 4.621 Å
Er ×3; neighbours 14 Er at 3.27–4.62 Å, 4 Ga at 3.27 Å
Ga ×1; neighbours 12 Er at 3.27 Å
Volume 98.7 Å³ per formula unit, formation energy −1.16 eV per formula unit

---

Relaxed crystal structures (±1.2 kcal/mol per atom)

### ErZnGe
Space group P6_3/mmc (No. 194), 12 atoms in the conventional cell
Cell: a = 4.173 Å, c = 15.386 Å
Er ×2; neighbours 6 Zn at 2.88 Å, 6 Ge at 3.19 Å, 8 Er at 3.85–4.17 Å
Er ×2; neighbours 6 Ge at 2.98 Å, 6 Zn at 3.31 Å, 8 Er at 3.85–4.17 Å
Zn ×4; neighbours 3 Ge at 2.47 Å, 6 Er at 2.88–3.31 Å
Ge ×4; neighbours 3 Zn at 2.47 Å, 6 Er at 2.98–3.19 Å
Volume 58.0 Å³ per formula unit, formation energy −51 kcal/mol
Same arrangement of atoms: CeZnSn, HoZnGe, TmZnGe, NdZnGe

### ErH2
Space group Fm-3m (No. 225), 12 atoms in the conventional cell
Cell: a = 5.068 Å
Er ×4; neighbours 8 H at 2.19 Å
H ×8; neighbours 4 Er at 2.19 Å
Volume 32.5 Å³ per formula unit, formation energy −54 kcal/mol
Same arrangement of atoms: Li2O, DyH2, BaCl2, PuH2

### ErH3
Space group Fm-3m (No. 225), 16 atoms in the conventional cell
Cell: a = 5.035 Å
Er ×4; neighbours 14 H at 2.18–2.52 Å
H ×8; neighbours 4 Er at 2.18 Å
H ×4; neighbours 6 Er at 2.52 Å
Volume 31.9 Å³ per formula unit, formation energy −57 kcal/mol
Same arrangement of atoms: LuF3, Li3Eu, UF3

### ErH3
Space group P6_3/mmc (No. 194), 8 atoms in the conventional cell
Cell: a = 3.581 Å, c = 6.452 Å
Er ×2; neighbours 11 H at 2.07–2.30 Å
H ×2; neighbours 3 Er at 2.07 Å
H ×4; neighbours 4 Er at 2.21–2.30 Å
Volume 35.8 Å³ per formula unit, formation energy −63 kcal/mol
Same arrangement of atoms: PuH3, BiF3, GdH3, NpH3

---

Relaxed crystal structures (±0.05 eV/atom)

ErSb3
Space group P6_3/mmc (No. 194), 8 atoms in the conventional cell
Cell: a = 6.445 Å, c = 5.749 Å
Er ×2 at 0.6667 0.3333 0.2500; neighbours 12 Sb at 3.22–3.38 Å, 6 Er at 4.70 Å
Sb ×6 at 0.3491 0.1745 0.7500; neighbours 2 Sb at 3.07 Å, 4 Er at 3.22–3.38 Å
Volume 103.4 Å³ per formula unit, formation energy -0.460 eV/atom

Er5Sb3
Space group P6_3/mcm (No. 193), 16 atoms in the conventional cell
Cell: a = 8.786 Å, c = 6.183 Å
Er ×6 at 0.0000 0.7550 0.7500; neighbours 5 Sb at 3.00–3.34 Å, 10 Er at 3.72–3.77 Å
Er ×4 at 0.3333 0.6667 0.5000; neighbours 8 Er at 3.09–3.72 Å, 6 Sb at 3.12 Å
Sb ×6 at 0.3899 0.0000 0.7500; neighbours 9 Er at 3.00–3.34 Å
Volume 206.7 Å³ per formula unit, formation energy -1.067 eV/atom

ErSb2
Space group I4/mmm (No. 139), 6 atoms in the conventional cell
Cell: a = 3.282 Å, c = 15.267 Å
Er ×2 at 0.0000 0.0000 0.0000; neighbours 8 Sb at 3.22 Å, 8 Er at 3.28–4.64 Å
Sb ×4 at 0.5000 0.5000 0.8541; neighbours 4 Er at 3.22 Å, 4 Sb at 3.28 Å
Volume 82.2 Å³ per formula unit, formation energy -0.496 eV/atom

Er5Si2Sb2
Space group Cmce (No. 64), 36 atoms in the conventional cell
Cell: a = 14.830 Å, b = 7.720 Å, c = 7.729 Å
Er ×16 at 0.1265 0.8353 0.3357; neighbours 3 Si at 2.88–2.99 Å, 3 Sb at 3.08–3.12 Å, 10 Er at 3.44–4.65 Å
Er ×4 at 0.5000 0.5000 0.0000; neighbours 4 Si at 3.00 Å, 2 Sb at 3.04 Å, 8 Er at 3.44 Å
Si ×8 at 0.0000 0.6354 0.1345; neighbours 8 Er at 2.88–3.01 Å
Sb ×8 at 0.2051 0.0000 0.0000; neighbours 7 Er at 3.04–3.12 Å
Volume 221.2 Å³ per formula unit, formation energy -1.054 eV/atom

ErScSi
Space group Amm2 (No. 38), 36 atoms in the conventional cell
Cell: a = 6.096 Å, b = 14.336 Å, c = 8.989 Å
Er ×4 at 0.5000 0.8616 0.1627; neighbours 5 Si at 2.79–3.21 Å, 6 Sc at 3.04–3.63 Å, 6 Er at 3.71–4.68 Å
Er ×2 at 0.5000 0.0000 0.6907; neighbours 5 Si at 2.78–3.18 Å, 6 Sc at 2.79–3.22 Å, 6 Er at 3.92–4.68 Å
Er ×4 at 0.0000 0.6278 0.3737; neighbours 5 Si at 2.78–3.18 Å, 6 Sc at 3.15–3.72 Å, 6 Er at 3.66–4.01 Å
Er ×2 at 0.0000 0.0000 0.2455; neighbours 7 Si at 2.94–3.28 Å, 4 Sc at 3.53 Å, 6 Er at 3.71–3.81 Å
Sc ×8 at 0.2481 0.8436 0.4983; neighbours 4 Si at 2.83–3.13 Å, 4 Sc at 3.02–3.36 Å, 6 Er at 3.22–3.72 Å
Sc ×4 at 0.5000 0.6743 0.3295; neighbours 5 Er at 2.79–3.15 Å, 2 Si at 3.07 Å, 4 Sc at 3.25–3.36 Å
Si ×4 at 0.3058 0.0000 0.9775; neighbours 1 Si at 2.37 Å, 6 Er at 2.78–3.05 Å, 2 Sc at 3.07 Å
Si ×2 at 0.5000 0.0000 0.3813; neighbours 5 Er at 2.78–3.28 Å, 4 Sc at 2.91 Å
Si ×4 at 0.0000 0.7962 0.2056; neighbours 5 Er at 2.85–3.21 Å, 4 Sc at 3.11–3.13 Å
Si ×2 at 0.0000 0.0000 0.5914; neighbours 4 Sc at 2.83 Å, 5 Er at 3.11–3.18 Å
Volume 65.5 Å³ per formula unit, formation energy -0.486 eV/atom

ErSe2
Space group P4/nmm (No. 129), 6 atoms in the conventional cell, origin choice 2
Cell: a = 4.015 Å, c = 8.130 Å
Er ×2 at 0.2500 0.2500 0.7265; neighbours 9 Se at 2.91–3.00 Å
Se ×2 at 0.7500 0.2500 0.0000; neighbours 4 Se at 2.84 Å, 4 Er at 3.00 Å
Se ×2 at 0.7500 0.7500 0.6310; neighbours 5 Er at 2.91–2.94 Å
Volume 65.5 Å³ per formula unit, formation energy -1.803 eV/atom

Er2Se3
Space group Fddd (No. 70), 80 atoms in the conventional cell, origin choice 2
Cell: a = 8.116 Å, b = 11.354 Å, c = 24.163 Å
Er ×16 at 0.3750 0.3750 0.6284; neighbours 6 Se at 2.81–2.84 Å
Er ×16 at 0.8750 0.8750 0.2908; neighbours 6 Se at 2.81–2.84 Å
Se ×32 at 0.8667 0.1226 0.2940; neighbours 4 Er at 2.81–2.84 Å
Se ×16 at 0.8830 0.1250 0.6250; neighbours 4 Er at 2.83 Å
Volume 139.2 Å³ per formula unit, formation energy -2.161 eV/atom

Er2Se3
Space group I-42d (No. 122), 80 atoms in the conventional cell
Cell: a = 8.566 Å, c = 25.680 Å
Er ×16 at 0.2612 0.3634 0.7114; neighbours 8 Se at 2.80–3.27 Å
Er ×8 at 0.0000 0.0000 0.6651; neighbours 8 Se at 2.83–3.11 Å
Er ×8 at 0.3842 0.7500 0.6250; neighbours 8 Se at 2.84–3.20 Å
Se ×16 at 0.6834 0.9310 0.6441; neighbours 5 Er at 2.81–3.09 Å
Se ×16 at 0.0638 0.6807 0.6846; neighbours 6 Er at 2.83–3.27 Å
Se ×16 at 0.6779 0.9209 0.9827; neighbours 5 Er at 2.80–3.11 Å
Volume 117.8 Å³ per formula unit, formation energy -2.121 eV/atom

---

Crystal structures of ErAgSi (±1.9 kJ/mol)

A) P-62m, 57.5 Å³ per formula unit, energy above the lowest 0.0 kJ/mol; a = 6.944 Å, c = 4.132 Å
   Er (0.418, 0.000, 0.500): 5 Si at 2.90–2.93 Å, 6 Ag at 3.10–3.27 Å, 6 Er at 3.61–4.13 Å
   Si (0.333, 0.667, 0.000): 3 Ag at 2.65 Å, 6 Er at 2.93 Å
   Si (0.000, 0.000, 0.500): 6 Ag at 2.70 Å, 3 Er at 2.90 Å
   Ag (0.750, 0.000, 0.000): 4 Si at 2.65–2.70 Å, 2 Ag at 3.00 Å, 6 Er at 3.10–3.27 Å

B) P-6m2, 58.1 Å³ per formula unit, energy above the lowest 31.1 kJ/mol; a = 4.362 Å, c = 3.524 Å
   Er (0.000, 0.000, 0.500): 6 Ag at 3.07 Å, 6 Si at 3.07 Å, 8 Er at 3.52–4.36 Å
   Si (0.667, 0.333, 0.000): 3 Ag at 2.52 Å, 6 Er at 3.07 Å
   Ag (0.333, 0.667, 0.000): 3 Si at 2.52 Å, 6 Er at 3.07 Å, 2 Ag at 3.52 Å

---

Isostructural ErAgT, T = Si, Sn and Pb, P-62m (No. 189) (±1.2 kcal/mol per atom)

{"compound": "ErAgSi", "a (Å)": "6.944", "c (Å)": "4.132", "energy of formation (kcal/mol)": "-43"}
{"compound": "ErAgSn", "a (Å)": "7.282", "c (Å)": "4.401", "energy of formation (kcal/mol)": "-46"}
{"compound": "ErAgPb", "a (Å)": "7.400", "c (Å)": "4.416", "energy of formation (kcal/mol)": "-35"}

---

Crystal structures of ErAgSn (±7 meV/atom)

A) P-62m, 67.4 Å³ per formula unit, relative energy 20 meV/atom; a = 7.282 Å, c = 4.401 Å
   Er (0.000, 0.574, 0.500): 5 Sn at 3.09–3.11 Å, 6 Ag at 3.24–3.48 Å, 6 Er at 3.76–4.40 Å
   Ag (0.000, 0.246, 0.000): 4 Sn at 2.80–2.84 Å, 2 Ag at 3.11 Å, 6 Er at 3.24–3.48 Å
   Sn (0.000, 0.000, 0.500): 6 Ag at 2.84 Å, 3 Er at 3.11 Å
   Sn (0.667, 0.333, 0.000): 3 Ag at 2.80 Å, 6 Er at 3.09 Å
B) P6_3mc, 67.6 Å³ per formula unit, relative energy 0 meV/atom; a = 4.634 Å, c = 7.272 Å
   Er (0.000, 0.000, 0.248): 6 Ag at 3.01–3.50 Å, 6 Sn at 3.11–3.37 Å, 8 Er at 3.64–4.63 Å
   Ag (0.333, 0.667, 0.058): 4 Sn at 2.76–2.97 Å, 6 Er at 3.01–3.50 Å
   Sn (0.333, 0.667, 0.467): 4 Ag at 2.76–2.97 Å, 6 Er at 3.11–3.37 Å
C) C2/m, 70.6 Å³ per formula unit, relative energy 302 meV/atom; a = 9.603 Å, b = 3.895 Å, c = 7.555 Å, β = 90.8 °
   Er (0.064, 0.000, 0.729): 5 Ag at 3.05–3.07 Å, 5 Sn at 3.20–3.25 Å, 4 Er at 3.66–4.28 Å
   Ag (0.353, 0.000, 0.560): 1 Sn at 2.89 Å, 3 Ag at 2.91–2.98 Å, 5 Er at 3.05–3.07 Å
   Sn (0.146, 0.500, 0.057): 1 Ag at 2.89 Å, 3 Sn at 2.92 Å, 5 Er at 3.20–3.25 Å

---

Crystal structures of AgErSe2

a) P2_12_12_1, 95.9 Å³ per formula unit, energy above the lowest 0 meV/atom; a = 4.194 Å, b = 6.727 Å, c = 13.601 Å
   Er (0.225, 0.794, 0.629): 6 Se at 2.81–2.85 Å
   Ag (0.503, 0.206, 0.376): 4 Se at 2.69 Å
   Se (0.770, 0.013, 0.027): 2 Ag at 2.70 Å, 3 Er at 2.82–2.85 Å
   Se (0.776, 0.410, 0.226): 2 Ag at 2.69 Å, 3 Er at 2.81–2.84 Å
b) I4_1/amd, 94.5 Å³ per formula unit, energy above the lowest 28 meV/atom; a = 5.618 Å, c = 11.973 Å; origin choice 2
   Er (0.500, 0.750, 0.875): 6 Se at 2.81 Å
   Ag (0.000, 0.250, 0.875): 6 Se at 2.81–3.17 Å
   Se (0.500, 0.750, 0.111): 3 Er at 2.81 Å, 3 Ag at 2.81–3.17 Å
c) P4/mmm, 91.7 Å³ per formula unit, energy above the lowest 114 meV/atom; a = 4.057 Å, c = 5.571 Å
   Er (0.000, 0.000, 0.000): 6 Se at 2.79–2.87 Å
   Ag (0.500, 0.500, 0.500): 6 Se at 2.79–2.87 Å
   Se (0.500, 0.500, 0.000): 2 Ag at 2.79 Å, 4 Er at 2.87 Å
   Se (0.000, 0.000, 0.500): 2 Er at 2.79 Å, 4 Ag at 2.87 Å